Solid-state reactions, energies at 0 K (computed, from a machine-learned potential)

2 MgO + TcO2 → Mg2TcO4   26 ± 11 kJ/mol
2 SrO + MoO2 → Sr2MoO4   -85 ± 11 kJ/mol
Ag2O + Cs2O → 2 CsAgO   -146 ± 10 kJ/mol
9 NiO + CuO → CuNi9O10   27 ± 30 kJ/mol

---

PtF4 + TbF3 = TbPtF7
Formation energies (eV): PtF4 -6.27; TbF3 -17.60; TbPtF7 -24.49.
ΔE = 1×(-24.49) − 1×(-6.27) − 1×(-17.60) = -0.62 ± 0.07 eV

ZnS + 3 CdS = ZnCd3S4
Formation energies (eV): ZnS -2.093; CdS -1.602; ZnCd3S4 -6.812.
ΔE = 1×(-6.812) − 1×(-2.093) − 3×(-1.602) ≈ 0.09 ± 0.18 eV

3 B2O3 + Tm2O3 = 2 TmB3O6
Formation energies (eV): B2O3 -13.420; Tm2O3 -19.699; TmB3O6 -31.223.
ΔE = 2×(-31.223) − 3×(-13.420) − 1×(-19.699) ≈ -2.49 ± 0.3 eV

5 Cr2S3 + K2S = 2 KCr5S8
Formation energies (eV): Cr2S3 -4.59; K2S -3.76; KCr5S8 -14.44.
ΔE = 2×(-14.44) − 5×(-4.59) − 1×(-3.76) = -2.17 ± 0.6 eV

HgS + 3 Rb2S = Rb6HgS4
Formation energies (eV): HgS -0.50; Rb2S -3.64; Rb6HgS4 -12.56.
ΔE = 1×(-12.56) − 1×(-0.50) − 3×(-3.64) = -1.14 ± 0.3 eV

4 BaO + 3 PbO2 = Ba4Pb3O10
Formation energies (eV): BaO -5.729300; PbO2 -2.814570; Ba4Pb3O10 -35.545980.
ΔE = 1×(-35.545980) − 4×(-5.729300) − 3×(-2.814570) ≈ -4.19 ± 0.3 eV

HgO + Sm2O3 = HgSm2O4
Formation energies (eV): HgO -0.93; Sm2O3 -18.84; HgSm2O4 -20.13.
ΔE = 1×(-20.13) − 1×(-0.93) − 1×(-18.84) = -0.36 ± 0.12 eV

6 HgO + Cr2O3 = Hg6Cr2O9
Formation energies (eV): HgO -0.93; Cr2O3 -11.75; Hg6Cr2O9 -16.99.
ΔE = 1×(-16.99) − 6×(-0.93) − 1×(-11.75) = 0.34 ± 0.3 eV

---

Ta2O5 + 3 Pr2O3 → 2 Pr3TaO7   -3.27 ± 0.4 eV
ZrF4 + EuF2 → EuZrF6   -0.34 ± 0.06 eV
Bi2Se3 + 3 K2Se → 2 K3BiSe3   -1.91 ± 0.4 eV
EuS + SrS → SrEuS2   0.02 ± 0.09 eV
BN + GdN → GdBN2   0.05 ± 0.14 eV
7 Na2Se + 3 In2Se3 → 2 Na7In3Se8   -3.15 ± 1.1 eV
GeO2 + Y2O3 → Y2GeO5   -0.64 ± 0.13 eV
3 Na2O + Nb2O5 → 2 Na3NbO4   -6.56 ± 0.3 eV
Fe2O3 + BeO → BeFe2O4   0.21 ± 0.12 eV
7 Li2S + 2 FeS → Li14Fe2S9   0.36 ± 0.6 eV

---

Yb2S3 + Dy2S3 ⟶ 2 YbDyS3   -0.08 ± 0.2 eV
2 B2O3 + MnO ⟶ MnB4O7   -0.99 ± 0.2 eV
2 CsCl + TlCl3 ⟶ Cs2TlCl5   -0.86 ± 0.06 eV
P2O5 + 2 MoO2 ⟶ Mo2P2O9   0.43 ± 0.2 eV
ZnF2 + 2 PbF2 ⟶ ZnPb2F6   -0.05 ± 0.07 eV
RbF + 3 InF3 ⟶ RbIn3F10   -0.83 ± 0.1 eV
P2O5 + MoO3 ⟶ MoP2O8   -1.10 ± 0.18 eV
3 ZrF4 + InF3 ⟶ InZr3F15   -0.18 ± 0.14 eV